## Crystal structures (calculated, from a machine-learned potential, ±0.03 eV/atom)

LaNO5
Space group P1 (No. 1), 14 atoms in the conventional cell
Cell: a = 4.135 Å, b = 6.015 Å, c = 7.797 Å, α = 103.14 °, β = 94.60 °, γ = 93.71 °
La ×1 at 0.7407 0.3843 0.1761; neighbours 10 O at 2.36–2.92 Å
La ×1 at 0.3243 0.6160 0.8236; neighbours 10 O at 2.37–2.90 Å
N ×1 at 0.3169 0.2360 0.4731; neighbours 3 O at 1.23–1.26 Å
N ×1 at 0.8560 0.7639 0.5272; neighbours 3 O at 1.23–1.27 Å
O ×1 at 0.2071 0.1587 0.3143; neighbours 1 N at 1.26 Å, 2 La at 2.72–2.92 Å
O ×1 at 0.8074 0.8342 0.6866; neighbours 1 N at 1.25 Å, 2 La at 2.74–2.84 Å
O ×1 at 0.1758 0.1948 0.5969; neighbours 1 N at 1.23 Å, 1 La at 2.74 Å
O ×1 at 0.6833 0.8053 0.4050; neighbours 1 N at 1.23 Å, 1 La at 2.78 Å
O ×1 at 0.4024 0.0438 0.9622; neighbours 1 O at 1.34 Å, 2 La at 2.54–2.58 Å
O ×1 at 0.6551 0.9581 0.0360; neighbours 1 O at 1.34 Å, 2 La at 2.54–2.56 Å
O ×1 at 0.2424 0.5318 0.0998; neighbours 3 La at 2.37 Å
O ×1 at 0.8214 0.4679 0.9002; neighbours 3 La at 2.36–2.38 Å
O ×1 at 0.5754 0.3676 0.5053; neighbours 1 N at 1.26 Å, 2 La at 2.73–2.90 Å
O ×1 at 0.0879 0.6378 0.4935; neighbours 1 N at 1.27 Å, 2 La at 2.71–2.82 Å
Volume 93.8 Å³ per formula unit, formation energy -1.413 eV/atom

---

LaN3O9
Space group R-3c (No. 167), 312 atoms in the conventional cell
Cell: a = 17.461 Å, c = 14.499 Å
La ×6 at 0.0000 0.0000 0.5000; neighbours 12 O at 2.59–2.66 Å
La ×18 at 0.6667 0.8691 0.5833; neighbours 12 O at 2.59–2.94 Å
N ×36 at 0.7983 0.0690 0.5855; neighbours 3 O at 1.24–1.28 Å
N ×36 at 0.4865 0.7103 0.5365; neighbours 3 O at 1.23–1.29 Å
O ×36 at 0.7567 0.0337 0.5110; neighbours 1 N at 1.28 Å, 2 La at 2.70–2.94 Å
O ×36 at 0.7758 0.0240 0.6570; neighbours 1 N at 1.24 Å, 1 La at 2.63 Å
O ×36 at 0.8604 0.1463 0.5839; neighbours 1 N at 1.24 Å, 1 La at 2.59 Å
O ×36 at 0.4954 0.7566 0.6094; neighbours 1 N at 1.29 Å, 2 La at 2.59–2.66 Å
O ×36 at 0.0807 0.9778 0.8554; neighbours 1 N at 1.23 Å, 1 La at 2.66 Å
O ×36 at 0.5514 0.7351 0.4863; neighbours 1 N at 1.23 Å, 1 La at 2.61 Å
Volume 159.5 Å³ per formula unit, formation energy -1.039 eV/atom
Same arrangement of atoms: PrN3O9, NdN3O9, SmN3O9

---

La2N12O27
Space group P1 (No. 1), 164 atoms in the conventional cell
Cell: a = 13.301 Å, b = 13.316 Å, c = 13.515 Å, α = 89.82 °, β = 89.93 °, γ = 89.82 °
La: neighbours 12 O at 2.56–2.75 Å
N: neighbours 1 to 3 O at 1.07–1.28 Å
O: neighbours 1 N at 1.07–1.28 Å, 0 to 2 La at 2.56–2.75 Å
Volume 598.4 Å³ per formula unit, formation energy -0.627 eV/atom

---

PbLaNO5
Space group Cm (No. 8), 16 atoms in the conventional cell
Cell: a = 13.643 Å, b = 4.633 Å, c = 3.822 Å, β = 96.45 °
La ×2 at 0.6648 0.5000 0.1630; neighbours 8 O at 2.29–2.75 Å
Pb ×2 at 0.8237 0.0000 0.7325; neighbours 4 O at 2.32–2.48 Å
N ×2 at 0.5167 0.0000 0.4981; neighbours 3 O at 1.23–1.26 Å
O ×2 at 0.7245 0.0000 0.1970; neighbours 2 Pb at 2.32–2.35 Å, 2 La at 2.45 Å
O ×2 at 0.7584 0.5000 0.7027; neighbours 2 La at 2.29 Å, 2 Pb at 2.48 Å
O ×2 at 0.9497 0.5000 0.2549; neighbours 1 N at 1.23 Å
O ×4 at 0.5519 0.2339 0.6218; neighbours 1 N at 1.26 Å, 2 La at 2.73–2.75 Å
Volume 120.0 Å³ per formula unit, formation energy -1.606 eV/atom

---

Pb8LaN7O33
Space group Cc (No. 9), 196 atoms in the conventional cell
Cell: a = 11.399 Å, b = 31.441 Å, c = 8.872 Å, β = 110.60 °
La ×4 at 0.5575 0.3749 0.0855; neighbours 11 O at 2.45–3.38 Å
Pb ×4 at 0.8026 0.3633 0.5003; neighbours 5 O at 2.17–2.92 Å
Pb ×4 at 0.2763 0.3535 0.2681; neighbours 7 O at 2.30–3.03 Å
Pb ×4 at 0.3561 0.4744 0.2227; neighbours 7 O at 2.28–2.93 Å
Pb ×4 at 0.2048 0.4091 0.8541; neighbours 7 O at 2.30–2.96 Å
Pb ×4 at 0.8247 0.3087 0.1070; neighbours 8 O at 2.03–3.03 Å
Pb ×4 at 0.6368 0.2590 0.2397; neighbours 7 O at 2.28–3.04 Å
Pb ×4 at 0.7011 0.4713 0.4345; neighbours 6 O at 2.14–2.92 Å
Pb ×4 at 0.5198 0.2853 0.7452; neighbours 8 O at 2.26–2.91 Å
N ×4 at 0.6612 0.0281 0.0035; neighbours 3 O at 1.20–1.29 Å
N ×4 at 0.5837 0.4445 0.6980; neighbours 3 O at 1.24–1.26 Å
N ×4 at 0.7546 0.2632 0.6252; neighbours 3 O at 1.24–1.27 Å
N ×4 at 0.3821 0.3724 0.6406; neighbours 3 O at 1.23–1.26 Å
N ×4 at 0.4140 0.0342 0.2583; neighbours 3 O at 1.22–1.28 Å
N ×4 at 0.4971 0.1781 0.4512; neighbours 3 O at 1.22–1.28 Å
N ×4 at 0.0399 0.3301 0.4260; neighbours 3 O at 1.22–1.29 Å
O ×4 at 0.3986 0.4349 0.0108; neighbours 2 Pb at 2.30–2.44 Å, 1 La at 2.53 Å
O ×4 at 0.8048 0.2469 0.1582; neighbours 3 Pb at 2.03–2.51 Å
O ×4 at 0.2198 0.4196 0.1204; neighbours 3 Pb at 2.28–2.42 Å
O ×4 at 0.6809 0.3375 0.9253; neighbours 2 Pb at 2.06–2.56 Å, 1 La at 2.61 Å
O ×4 at 0.3922 0.3594 0.7793; neighbours 1 N at 1.26 Å, 1 La at 2.75 Å, 2 Pb at 2.82–2.91 Å
O ×4 at 0.5534 0.2972 0.0082; neighbours 3 Pb at 2.26–2.93 Å, 1 La at 2.53 Å
O ×4 at 0.9074 0.4317 0.1303; neighbours 1 O at 1.21 Å
O ×4 at 0.3336 0.3555 0.0446; neighbours 2 Pb at 2.30–2.47 Å, 1 La at 2.52 Å
O ×4 at 0.4365 0.3994 0.2695; neighbours 2 Pb at 2.32–2.51 Å, 1 La at 2.60 Å
O ×4 at 0.4754 0.3312 0.2632; neighbours 2 Pb at 2.39–2.97 Å, 1 La at 2.51 Å
O ×4 at 0.7010 0.4106 0.3247; neighbours 2 Pb at 2.14–2.17 Å, 1 La at 2.45 Å
O ×4 at 0.8046 0.4243 0.0337; neighbours 1 O at 1.21 Å, 1 La at 3.38 Å
O ×4 at 0.7349 0.2391 0.7259; neighbours 1 N at 1.25 Å, 2 Pb at 2.91–2.95 Å
O ×4 at 0.6821 0.2949 0.5727; neighbours 1 N at 1.27 Å, 3 Pb at 2.75–3.03 Å
O ×4 at 0.6639 0.0215 0.1462; neighbours 1 N at 1.27 Å, 2 Pb at 2.53–2.79 Å
O ×4 at 0.5861 0.0512 0.9105; neighbours 1 N at 1.20 Å
O ×4 at 0.7453 0.0083 0.9645; neighbours 1 N at 1.29 Å, 2 Pb at 2.44–2.90 Å
O ×4 at 0.5428 0.4795 0.6293; neighbours 1 N at 1.26 Å, 2 Pb at 2.92 Å
O ×4 at 0.5570 0.4331 0.8158; neighbours 1 N at 1.24 Å, 1 La at 3.01 Å
O ×4 at 0.6526 0.4224 0.6454; neighbours 1 N at 1.25 Å, 1 Pb at 2.63 Å
O ×4 at 0.3119 0.4020 0.5766; neighbours 1 N at 1.23 Å, 1 Pb at 3.03 Å
O ×4 at 0.4427 0.3533 0.5669; neighbours 1 N at 1.26 Å, 2 Pb at 2.62–2.66 Å
O ×4 at 0.8400 0.2565 0.5719; neighbours 1 N at 1.24 Å, 1 Pb at 3.04 Å
O ×4 at 0.7394 0.3254 0.2753; neighbours 3 Pb at 2.11–2.36 Å, 1 La at 2.67 Å
O ×4 at 0.5046 0.0429 0.3783; neighbours 1 N at 1.22 Å, 1 Pb at 2.81 Å
O ×4 at 0.3994 0.0530 0.1247; neighbours 1 N at 1.28 Å, 2 Pb at 2.42–2.92 Å
O ×4 at 0.3334 0.0075 0.2603; neighbours 1 N at 1.25 Å, 2 Pb at 2.76–2.83 Å
O ×4 at 0.4506 0.2147 0.4450; neighbours 1 N at 1.26 Å, 1 Pb at 2.47 Å
O ×4 at 0.4631 0.1496 0.5306; neighbours 1 N at 1.28 Å, 1 Pb at 2.33 Å
O ×4 at 0.5722 0.1696 0.3859; neighbours 1 N at 1.22 Å, 1 Pb at 2.96 Å
O ×4 at 0.1097 0.3232 0.5642; neighbours 1 N at 1.22 Å, 1 Pb at 2.98 Å
O ×4 at 0.9826 0.3643 0.3834; neighbours 1 N at 1.25 Å, 2 Pb at 2.60–3.03 Å
O ×4 at 0.0231 0.3010 0.3179; neighbours 1 N at 1.29 Å, 2 Pb at 2.39–2.79 Å
Volume 744.1 Å³ per formula unit, formation energy -0.564 eV/atom

---

LaNS2O8
Space group Pc (No. 7), 24 atoms in the conventional cell
Cell: a = 5.296 Å, b = 8.537 Å, c = 8.397 Å, β = 126.07 °
La ×2 at 0.4751 0.4352 0.2744; neighbours 11 O at 2.49–3.38 Å
S ×2 at 0.0392 0.3117 0.8068; neighbours 4 O at 1.44–1.49 Å
S ×2 at 0.1918 0.2008 0.4422; neighbours 3 O at 1.51–1.54 Å
N ×2 at 0.5819 0.0112 0.8270; neighbours 1 O at 1.07 Å
O ×2 at 0.9345 0.4287 0.6476; neighbours 1 S at 1.49 Å, 3 La at 2.60–3.38 Å
O ×2 at 0.9452 0.1539 0.7334; neighbours 1 S at 1.44 Å
O ×2 at 0.3858 0.3278 0.9415; neighbours 1 S at 1.49 Å, 2 La at 2.66–2.71 Å
O ×2 at 0.9204 0.3608 0.9207; neighbours 1 S at 1.48 Å, 2 La at 2.59–2.75 Å
O ×2 at 0.6871 0.9300 0.4656; neighbours 1 N at 1.07 Å
O ×2 at 0.2526 0.1777 0.2863; neighbours 1 S at 1.53 Å, 1 La at 2.52 Å
O ×2 at 0.8431 0.2224 0.3308; neighbours 1 S at 1.51 Å, 1 La at 2.50 Å
O ×2 at 0.3288 0.6335 0.0153; neighbours 1 S at 1.54 Å, 2 La at 2.49–2.62 Å
Volume 153.4 Å³ per formula unit, formation energy -1.751 eV/atom

---

La3SiN3O2
Space group Fmm2 (No. 42), 72 atoms in the conventional cell
Cell: a = 9.652 Å, b = 11.072 Å, c = 9.502 Å
La ×4 at 0.5000 0.0000 0.6751; neighbours 6 N at 2.42–2.73 Å, 2 O at 2.59 Å
La ×4 at 0.0000 0.5000 0.3322; neighbours 4 O at 2.47–2.51 Å, 4 N at 2.68 Å
La ×8 at 0.3229 0.5000 0.4988; neighbours 4 N at 2.43–2.74 Å, 4 O at 2.46–2.74 Å
La ×8 at 0.2500 0.7500 0.2571; neighbours 6 N at 2.76–2.88 Å, 4 O at 2.77–2.88 Å
Si ×8 at 0.5000 0.7521 0.4968; neighbours 3 N at 1.72 Å, 1 O at 1.73 Å
N ×8 at 0.5000 0.6513 0.3584; neighbours 1 Si at 1.72 Å, 5 La at 2.42–2.82 Å
N ×16 at 0.8589 0.6515 0.4997; neighbours 1 Si at 1.73 Å, 5 La at 2.43–2.88 Å
O ×8 at 0.2421 0.0000 0.7493; neighbours 6 La at 2.46–2.77 Å
O ×8 at 0.5000 0.6527 0.6366; neighbours 1 Si at 1.73 Å, 5 La at 2.51–2.88 Å
Volume 126.9 Å³ per formula unit, formation energy -2.296 eV/atom

---

LaTaN2O
Space group Ima2 (No. 46), 20 atoms in the conventional cell
Cell: a = 7.855 Å, b = 5.788 Å, c = 5.779 Å
La ×4 at 0.7500 0.0079 0.5147; neighbours 4 O at 2.47–3.33 Å, 8 N at 2.52–3.16 Å
Ta ×4 at 0.0000 0.0000 0.0198; neighbours 4 N at 1.96–2.19 Å, 2 O at 2.03 Å
N ×8 at 0.9572 0.2493 0.2416; neighbours 2 Ta at 1.96–2.19 Å, 4 La at 2.52–3.16 Å
O ×4 at 0.7500 0.9179 0.9816; neighbours 2 Ta at 2.03 Å, 4 La at 2.47–3.33 Å
Volume 65.7 Å³ per formula unit, formation energy -2.096 eV/atom